# Reactions of solids, 0 K (calculated)

2 LiBr + K2S -> Li2S + 2 KBr   -1.75 ± 0.16 eV
Cs2Se + BaI2 -> 2 CsI + BaSe   -1.81 ± 0.18 eV
Y2S3 + 2 LuI3 -> 2 YI3 + Lu2S3   -1.04 ± 0.3 eV
3 Na2O + 2 YBr3 -> 6 NaBr + Y2O3   -11.86 ± 0.3 eV
3 MgSe + Al2O3 -> 3 MgO + Al2Se3   2.56 ± 0.3 eV
2 Sc2Se3 + 3 HfCl4 -> 4 ScCl3 + 3 HfSe2   -2.36 ± 0.8 eV

# Mixtures of solids and their lowest-energy products at 0 K

LiBr + Ac: no products of lower energy found

Cs2Se + Na2Se = 2 CsNaSe
Formation energies (kJ/mol): Cs2Se -373.9; Na2Se -367.1; CsNaSe -385.7.
ΔE = 2×(-385.7) − 1×(-373.9) − 1×(-367.1) ≈ -30 ± 17 kJ/mol

3 AuF3 + RuF3 = Au3F8 + RuF4
Formation energies (kJ/mol): AuF3 -370.2; RuF3 -636.3; Au3F8 -995.9; RuF4 -794.1.
ΔE = 1×(-995.9) + 1×(-794.1) − 3×(-370.2) − 1×(-636.3) ≈ -43 ± 11 kJ/mol

InBr3 + AlBr3: no products of lower energy found

EuI2 + Mn: no products of lower energy found

HfS2 + Pu = HfS + PuS
Formation energies (kJ/mol): HfS2 -515.1; Pu 0.0; HfS -336.6; PuS -413.7.
ΔE = 1×(-336.6) + 1×(-413.7) − 1×(-515.1) − 1×(0.0) ≈ -235 ± 30 kJ/mol

4 Rb2Te + 3 MoTe2 = 7 RbTe + RbMo3Te3
Formation energies (kJ/mol): Rb2Te -339.53; MoTe2 -98.75; RbTe -194.75; RbMo3Te3 -378.27.
ΔE = 7×(-194.75) + 1×(-378.27) − 4×(-339.53) − 3×(-98.75) ≈ -87 ± 60 kJ/mol

Li3N + LaN: no products of lower energy found

PbF2 + Ag: no products of lower energy found

2 Au2O3 + 3 Ru = 4 Au + 3 RuO2
Formation energies (kJ/mol): Au2O3 -30.8; Ru 0.0; Au 0.0; RuO2 -310.4.
ΔE = 4×(0.0) + 3×(-310.4) − 2×(-30.8) − 3×(0.0) ≈ -870 ± 20 kJ/mol

LiBr + ThBr4: no products of lower energy found
MnBr2 + HgBr2: no products of lower energy found
PmN + Be3N2: no products of lower energy found
LaCl3 + SbCl5: no products of lower energy found

# Numbers of Br neighbours of Li, 105 sites with Br alone

| neighbours | share |
| --- | --- |
| 6 | 79% |
| 4 | 12% |
| 5 | 6% |
| other | 3% |

# Reactions of solids, 0 K

2 LiBr + BaSe = Li2Se + BaBr2
Formation energies (kcal/mol): LiBr -82.4; BaSe -110.4; Li2Se -100.5; BaBr2 -178.6.
ΔE = 1×(-100.5) + 1×(-178.6) − 2×(-82.4) − 1×(-110.4) ≈ -4 ± 4 kcal/mol

Al2Te3 + Sc2O3 = Al2O3 + Sc2Te3
Formation energies (kcal/mol): Al2Te3 -65.2; Sc2O3 -459.5; Al2O3 -402.7; Sc2Te3 -165.0.
ΔE = 1×(-402.7) + 1×(-165.0) − 1×(-65.2) − 1×(-459.5) ≈ -43 ± 7 kcal/mol

# Median bond lengths in relaxed crystals

| bond | neighbours | average length, median (Å) | average length, middle 80% (Å) | crystals | example |
| --- | --- | --- | --- | --- | --- |
| Li(I)–Br | 4 | 2.51 | 2.49–2.62 | 8 | LiBr |
| Li(I)–Br | 5 | 2.67 | 2.58–2.68 | 4 | CsLi2Br3 |
| Li(I)–Br | 6 | 2.70 | 2.65–2.76 | 16 | Rb2LiYBr6 |

# Mixtures of solids and their lowest-energy products at 0 K

LiBr + LaBr3: no products of lower energy found
Lu2Te3 + EuTe: no products of lower energy found
Ac2S3 + Ho2S3: no products of lower energy found
Bi2Se3 + 3 Pd ⟶ PdSe + 2 PdBiSe   -1.69 ± 0.3 eV
3 PBr5 + 5 Rh ⟶ PBr3 + 4 RhBr3 + RhP2   -6.13 ± 0.5 eV
3 FeI2 + 2 Pm ⟶ 3 Fe + 2 PmI3   -8.90 ± 0.2 eV
EuSe + Ca: no products of lower energy found
BaSe + Tb: no products of lower energy found
SiCl4 + RuCl3: no products of lower energy found
PmI3 + Zr: no products of lower energy found

# Reactions of solids, 0 K

2 LiBr + 3 CsBr ⟶ Cs3Li2Br5
Formation energies (kJ/mol): LiBr -345; CsBr -400; Cs3Li2Br5 -1893.
ΔE = 1×(-1893) − 2×(-345) − 3×(-400) = -3 ± 7 kJ/mol

2 BaO + 5 B2O3 ⟶ Ba2B10O17
Formation energies (kJ/mol): BaO -552.8; B2O3 -1294.8; Ba2B10O17 -8113.7.
ΔE = 1×(-8113.7) − 2×(-552.8) − 5×(-1294.8) ≈ -534 ± 50 kJ/mol

B2O3 + 3 Na2O ⟶ 2 Na3BO3
Formation energies (kJ/mol): B2O3 -1295; Na2O -414; Na3BO3 -1512.
ΔE = 2×(-1512) − 1×(-1295) − 3×(-414) = -487 ± 20 kJ/mol

2 KF + 3 BiF3 ⟶ K2Bi3F11
Formation energies (kJ/mol): KF -568.1; BiF3 -914.3; K2Bi3F11 -3871.3.
ΔE = 1×(-3871.3) − 2×(-568.1) − 3×(-914.3) ≈ 8 ± 11 kJ/mol